Bond lengths by coordination number (computed)

Al–Br: neighbours 4; average length, median 2.30 Å; average length, middle 80% 2.29–2.32 Å; crystals 25; example Al3Bi5Br12. Ga–Br: neighbours 4; average length, median 2.33 Å; average length, middle 80% 2.32–2.36 Å; crystals 19; example GaBr3. In–Br: neighbours 4; average length, median 2.50 Å; average length, middle 80% 2.50–3.30 Å; crystals 10; example RbInBr4. Tl–Br: neighbours 4; average length, median 2.60 Å; average length, middle 80% 2.56–3.60 Å; crystals 9; example TlNBr4.